## Relaxed crystal structures (calculated, ±0.05 eV per atom)

### PmIn3
Space group Pm-3m (No. 221), 4 atoms in the conventional cell
Cell: a = 4.612 Å
Pm ×1; neighbours 12 In at 3.26 Å, 6 Pm at 4.61 Å
In ×3; neighbours 4 Pm at 3.26 Å, 8 In at 3.26 Å
Volume 98.1 Å³ per formula unit, formation energy -2.36 eV per formula unit
Same arrangement of atoms: ThPt3, LuRh3, YTl3, UIr3

---

### PmPrIn2
Space group Fm-3m (No. 225), 16 atoms in the conventional cell
Cell: a = 7.633 Å
Pm ×4; neighbours 8 In at 3.31 Å, 6 Pr at 3.82 Å
Pr ×4; neighbours 8 In at 3.31 Å, 6 Pm at 3.82 Å
In ×8; neighbours 4 Pr at 3.31 Å, 4 Pm at 3.31 Å
Volume 111.2 Å³ per formula unit, formation energy -2.46 eV per formula unit
Same arrangement of atoms: PmErZn2, CaYCd2, CaEuGa2, LuScHg2

---

### PmPt2In
Space group Fm-3m (No. 225), 16 atoms in the conventional cell
Cell: a = 6.785 Å
Pm ×4; neighbours 8 Pt at 2.94 Å, 6 In at 3.39 Å, 12 Pm at 4.80 Å
In ×4; neighbours 8 Pt at 2.94 Å, 6 Pm at 3.39 Å
Pt ×8; neighbours 4 Pm at 2.94 Å, 4 In at 2.94 Å, 6 Pt at 3.39 Å
Volume 78.1 Å³ per formula unit, formation energy -3.41 eV per formula unit
Same arrangement of atoms: ZrNi2Al, NdAg2In, ScPaTc2, HoScRu2

---

### Pm2InSn
Space group Fm-3m (No. 225), 16 atoms in the conventional cell
Cell: a = 7.593 Å
Pm ×8; neighbours 4 Sn at 3.29 Å, 4 In at 3.29 Å, 6 Pm at 3.80 Å
In ×4; neighbours 8 Pm at 3.29 Å
Sn ×4; neighbours 8 Pm at 3.29 Å
Volume 109.4 Å³ per formula unit, formation energy -2.68 eV per formula unit
Same arrangement of atoms: Y2CuAu, Eu2AgSn, Sm2HgPb, Ac2AuSi

---

### Pr3In
Space group P6_3/mmc (No. 194), 8 atoms in the conventional cell
Cell: a = 6.999 Å, c = 5.594 Å
Pr ×6; neighbours 12 Pr at 3.32–4.83 Å, 4 In at 3.39–3.50 Å
In ×2; neighbours 12 Pr at 3.39–3.50 Å
Volume 118.7 Å³ per formula unit, formation energy -1.44 eV per formula unit
Same arrangement of atoms: Sm3In, Yb3Nb, Y3Sb

---

### Pr3In
Space group Pm-3m (No. 221), 4 atoms in the conventional cell
Cell: a = 4.910 Å
Pr ×3; neighbours 14 Pr at 3.47–4.91 Å, 4 In at 3.47 Å
In ×1; neighbours 12 Pr at 3.47 Å
Volume 118.3 Å³ per formula unit, formation energy -1.51 eV per formula unit
Same arrangement of atoms: Hf3Ni, Th3Pb, Y3Ga, La3In

---

### Pr2In
Space group P6_3/mmc (No. 194), 6 atoms in the conventional cell
Cell: a = 5.493 Å, c = 6.857 Å
Pr ×2; neighbours 8 Pr at 3.43–3.60 Å, 6 In at 3.60 Å
Pr ×2; neighbours 5 In at 3.17–3.43 Å, 12 Pr at 3.60–4.67 Å
In ×2; neighbours 11 Pr at 3.17–3.60 Å
Volume 89.6 Å³ per formula unit, formation energy -1.40 eV per formula unit
Same arrangement of atoms: Zr2Al, Dy2In, Pr2Tl, Mn2Ge

---

### PrIn
Space group Pm-3m (No. 221), 2 atoms in the conventional cell
Cell: a = 3.837 Å
Pr ×1; neighbours 8 In at 3.32 Å, 6 Pr at 3.84 Å
In ×1; neighbours 8 Pr at 3.32 Å
Volume 56.5 Å³ per formula unit, formation energy -1.25 eV per formula unit
Same arrangement of atoms: TmTe, RhSi, BeCu, EuCu

---

## Relaxed crystal structures (±0.05 eV/atom)

### In2ZrO5
Space group Pnma (No. 62), 32 atoms in the conventional cell
Cell: a = 7.364 Å, b = 3.604 Å, c = 15.279 Å
Zr ×4 at 0.6130 0.7500 0.5771; neighbours 6 O at 1.94–2.26 Å
In ×4 at 0.5962 0.7500 0.9142; neighbours 8 O at 2.20–2.88 Å
In ×4 at 0.8298 0.2500 0.7597; neighbours 6 O at 2.14–2.29 Å
O ×4 at 0.7647 0.7500 0.6833; neighbours 1 Zr at 1.97 Å, 3 In at 2.20–2.86 Å
O ×4 at 0.8596 0.7500 0.4978; neighbours 1 Zr at 2.18 Å, 3 In at 2.20–2.23 Å
O ×4 at 0.8691 0.7500 0.8497; neighbours 1 Zr at 2.12 Å, 3 In at 2.24–2.29 Å
O ×4 at 0.5676 0.2500 0.8208; neighbours 4 In at 2.14–2.31 Å
O ×4 at 0.5967 0.2500 0.5306; neighbours 3 Zr at 1.94–2.26 Å, 1 In at 2.88 Å
Volume 101.4 Å³ per formula unit, formation energy -2.492 eV/atom

---

### Tm2OsIn
Space group Fm-3m (No. 225), 16 atoms in the conventional cell
Cell: a = 6.977 Å
Tm ×8 at 0.7500 0.2500 0.2500; neighbours 4 Os at 3.02 Å, 4 In at 3.02 Å, 6 Tm at 3.49 Å
In ×4 at 0.0000 0.5000 0.5000; neighbours 8 Tm at 3.02 Å, 6 Os at 3.49 Å
Os ×4 at 0.0000 0.0000 0.5000; neighbours 8 Tm at 3.02 Å, 6 In at 3.49 Å
Volume 84.9 Å³ per formula unit, formation energy -0.331 eV/atom

---

### InP
Space group F-43m (No. 216), 8 atoms in the conventional cell
Cell: a = 5.858 Å
In ×4 at 0.0000 0.0000 0.5000; neighbours 4 P at 2.54 Å
P ×4 at 0.2500 0.2500 0.2500; neighbours 4 In at 2.54 Å
Volume 50.2 Å³ per formula unit, formation energy -0.320 eV/atom

---

### InP
Space group Fm-3m (No. 225), 8 atoms in the conventional cell
Cell: a = 5.456 Å
In ×4 at 0.0000 0.0000 0.0000; neighbours 6 P at 2.73 Å
P ×4 at 0.5000 0.5000 0.5000; neighbours 6 In at 2.73 Å
Volume 40.6 Å³ per formula unit, formation energy -0.054 eV/atom

---

### InP
Space group P6_3mc (No. 186), 4 atoms in the conventional cell
Cell: a = 4.136 Å, c = 6.787 Å
In ×2 at 0.6667 0.3333 0.5002; neighbours 4 P at 2.54 Å
P ×2 at 0.6667 0.3333 0.8748; neighbours 4 In at 2.54 Å
Volume 50.3 Å³ per formula unit, formation energy -0.315 eV/atom

---

### Rb6InP3S14
Space group C2/c (No. 15), 96 atoms in the conventional cell
Cell: a = 19.481 Å, b = 10.923 Å, c = 12.934 Å, β = 107.31 °
Rb ×8 at 0.0943 0.1157 0.5872; neighbours 10 S at 3.46–4.21 Å
Rb ×8 at 0.2151 0.1151 0.3514; neighbours 9 S at 3.17–3.86 Å
Rb ×8 at 0.3830 0.1815 0.0098; neighbours 9 S at 3.32–3.58 Å
In ×4 at 0.5000 0.8670 0.2500; neighbours 6 S at 2.56–2.71 Å
P ×8 at 0.1928 0.4679 0.3295; neighbours 4 S at 1.99–2.12 Å
P ×4 at 0.0000 0.0564 0.2500; neighbours 4 S at 2.01–2.08 Å
S ×8 at 0.0424 0.1753 0.1593; neighbours 1 P at 2.08 Å, 1 In at 2.65 Å, 4 Rb at 3.35–3.60 Å
S ×8 at 0.0425 0.5172 0.1296; neighbours 1 S at 2.06 Å, 1 In at 2.56 Å, 3 Rb at 3.41–4.21 Å
S ×8 at 0.1292 0.3733 0.4041; neighbours 1 P at 2.06 Å, 1 In at 2.71 Å, 4 Rb at 3.45–3.87 Å
S ×8 at 0.2321 0.3635 0.2343; neighbours 1 P at 1.99 Å, 4 Rb at 3.17–3.49 Å
S ×8 at 0.2337 0.0690 0.0648; neighbours 1 P at 1.99 Å, 5 Rb at 3.35–3.86 Å
S ×8 at 0.3749 0.1080 0.2600; neighbours 1 S at 2.06 Å, 1 P at 2.12 Å, 3 Rb at 3.38–3.64 Å
S ×8 at 0.4243 0.4521 0.1493; neighbours 1 P at 2.01 Å, 5 Rb at 3.24–3.71 Å
Volume 656.9 Å³ per formula unit, formation energy -0.963 eV/atom

---

### In2P3S9
Space group P2_1/c (No. 14), 56 atoms in the conventional cell
Cell: a = 6.776 Å, b = 10.475 Å, c = 18.129 Å, β = 107.45 °
In ×4 at 0.5011 0.3501 0.8236; neighbours 6 S at 2.58–2.76 Å
In ×4 at 0.5024 0.3203 0.5114; neighbours 6 S at 2.54–2.73 Å
P ×4 at 0.6707 0.4966 0.0160; neighbours 3 S at 2.00–2.06 Å, 1 P at 2.21 Å
P ×4 at 0.6695 0.0087 0.8535; neighbours 3 S at 2.01–2.06 Å, 1 P at 2.20 Å
P ×4 at 0.6714 0.5132 0.6858; neighbours 3 S at 2.00–2.07 Å, 1 P at 2.20 Å
S ×4 at 0.7476 0.1745 0.9164; neighbours 1 P at 2.06 Å, 2 In at 2.70–2.73 Å
S ×4 at 0.2478 0.1589 0.4180; neighbours 1 P at 2.06 Å, 2 In at 2.64–2.76 Å
S ×4 at 0.7484 0.9898 0.4180; neighbours 1 P at 2.00 Å, 1 In at 2.61 Å
S ×4 at 0.7622 0.3442 0.0860; neighbours 1 P at 2.02 Å, 1 In at 2.54 Å
S ×4 at 0.2396 0.1532 0.0860; neighbours 1 P at 2.01 Å, 1 In at 2.55 Å
S ×4 at 0.7540 0.4813 0.2566; neighbours 1 P at 2.01 Å, 1 In at 2.59 Å
S ×4 at 0.2406 0.3257 0.2537; neighbours 1 P at 2.00 Å, 1 In at 2.60 Å
S ×4 at 0.7612 0.1497 0.2447; neighbours 1 P at 2.01 Å, 1 In at 2.58 Å
S ×4 at 0.7470 0.9941 0.0834; neighbours 1 P at 2.07 Å, 2 In at 2.63–2.72 Å
Volume 306.9 Å³ per formula unit, formation energy -0.484 eV/atom

---

### InPS4
Space group I-4 (No. 82), 12 atoms in the conventional cell
Cell: a = 5.576 Å, c = 9.087 Å
In ×2 at 0.0000 0.5000 0.7500; neighbours 4 S at 2.47 Å
P ×2 at 0.5000 0.5000 0.5000; neighbours 4 S at 2.04 Å
S ×8 at 0.3050 0.2583 0.6194; neighbours 1 P at 2.04 Å, 1 In at 2.47 Å
Volume 141.3 Å³ per formula unit, formation energy -0.497 eV/atom

---

Tb3In
Space group P6_3/mmc (No. 194), 8 atoms in the conventional cell
Cell: a = 6.828 Å, c = 5.513 Å
Tb ×6 at 0.1712 0.3425 0.2500; neighbours 12 Tb at 3.32–4.77 Å, 4 In at 3.36–3.41 Å
In ×2 at 0.3333 0.6667 0.7500; neighbours 12 Tb at 3.36–3.41 Å
Volume 111.3 Å³ per formula unit, formation energy -0.354 eV/atom

---

TbTmIn2
Space group Fm-3m (No. 225), 16 atoms in the conventional cell
Cell: a = 7.409 Å
Tb ×4 at 0.0000 0.0000 0.0000; neighbours 8 In at 3.21 Å, 6 Tm at 3.70 Å
Tm ×4 at 0.0000 0.5000 0.0000; neighbours 8 In at 3.21 Å, 6 Tb at 3.70 Å
In ×8 at 0.7500 0.2500 0.2500; neighbours 4 Tm at 3.21 Å, 4 Tb at 3.21 Å
Volume 101.7 Å³ per formula unit, formation energy -0.574 eV/atom

---

In2Te5
Space group Cc (No. 9), 28 atoms in the conventional cell
Cell: a = 4.307 Å, b = 16.339 Å, c = 13.455 Å, β = 91.37 °
In ×4 at 0.5185 0.1151 0.3127; neighbours 4 Te at 2.74–2.87 Å
In ×4 at 0.5044 0.4970 0.1408; neighbours 4 Te at 2.72–2.87 Å
Te ×4 at 0.0412 0.3063 0.2327; neighbours 4 Te at 2.85–3.27 Å
Te ×4 at 0.9988 0.3958 0.6000; neighbours 3 In at 2.82–2.87 Å
Te ×4 at 0.9619 0.1605 0.5762; neighbours 1 In at 2.72 Å, 2 Te at 2.86–3.27 Å
Te ×4 at 0.9863 0.2292 0.8865; neighbours 1 In at 2.74 Å, 2 Te at 2.85–3.25 Å
Te ×4 at 0.0187 0.0084 0.3537; neighbours 3 In at 2.82–2.87 Å
Volume 236.6 Å³ per formula unit, formation energy -0.286 eV/atom

---

In7Te10
Space group R32 (No. 155), 102 atoms in the conventional cell
Cell: a = 14.810 Å, c = 18.818 Å
In ×18 at 0.6667 0.9113 0.0847; neighbours 4 Te at 2.73–2.85 Å
In ×18 at 0.2481 0.4712 0.8969; neighbours 4 Te at 2.72–2.82 Å
In ×6 at 0.3333 0.6667 0.0937; neighbours 1 In at 2.75 Å, 3 Te at 2.82 Å
Te ×18 at 0.9701 0.5351 0.1010; neighbours 3 In at 2.82–2.85 Å
Te ×9 at 0.8392 0.0000 0.0000; neighbours 2 In at 2.73 Å
Te ×18 at 0.5270 0.7089 0.0371; neighbours 3 In at 2.80–2.82 Å
Te ×9 at 0.7315 0.6667 0.1667; neighbours 2 In at 2.72 Å
Te ×6 at 0.3333 0.6667 0.8301; neighbours 3 In at 2.81 Å
Volume 595.7 Å³ per formula unit, formation energy -0.405 eV/atom

---

In2Te3
Space group Imm2 (No. 44), 10 atoms in the conventional cell
Cell: a = 4.334 Å, b = 13.041 Å, c = 6.168 Å
In ×4 at 0.0000 0.8403 0.7608; neighbours 4 Te at 2.72–2.83 Å
Te ×4 at 0.5000 0.8513 0.4674; neighbours 3 In at 2.80–2.83 Å
Te ×2 at 0.0000 0.0000 0.0436; neighbours 2 In at 2.72 Å
Volume 174.3 Å³ per formula unit, formation energy -0.393 eV/atom

---

Ti3In
Space group Pm-3m (No. 221), 4 atoms in the conventional cell
Cell: a = 4.153 Å
Ti ×3 at 0.5000 0.0000 0.0000; neighbours 4 In at 2.94 Å, 8 Ti at 2.94 Å
In ×1 at 0.5000 0.5000 0.5000; neighbours 12 Ti at 2.94 Å
Volume 71.6 Å³ per formula unit, formation energy -0.189 eV/atom

---

## Relaxed crystal structures (±0.05 eV per atom)

### Ti3In
Space group Fm-3m (No. 225), 16 atoms in the conventional cell
Cell: a = 6.599 Å
Ti ×8; neighbours 10 Ti at 2.86–3.30 Å, 4 In at 2.86 Å
Ti ×4; neighbours 8 Ti at 2.86 Å, 6 In at 3.30 Å
In ×4; neighbours 14 Ti at 2.86–3.30 Å
Volume 71.8 Å³ per formula unit, formation energy -0.31 eV per formula unit

---

### Ti2In
Space group F-43m (No. 216), 12 atoms in the conventional cell
Cell: a = 6.479 Å
Ti ×4; neighbours 4 In at 2.81 Å, 4 Ti at 2.81 Å
Ti ×4; neighbours 4 Ti at 2.81 Å, 6 In at 3.24 Å
In ×4; neighbours 10 Ti at 2.81–3.24 Å
Volume 68.0 Å³ per formula unit, formation energy 1.85 eV per formula unit

---

### Ti2In5
Space group P4/mbm (No. 127), 14 atoms in the conventional cell
Cell: a = 9.947 Å, c = 2.968 Å
Ti ×4; neighbours 10 In at 2.93–3.05 Å, 2 Ti at 2.97 Å
In ×8; neighbours 6 In at 2.97–3.23 Å, 4 Ti at 2.97–3.05 Å
In ×2; neighbours 4 Ti at 2.93 Å, 6 In at 2.97 Å
Volume 146.8 Å³ per formula unit, formation energy -1.81 eV per formula unit

---

### Ti3In4
Space group P4/mbm (No. 127), 14 atoms in the conventional cell
Cell: a = 9.830 Å, c = 2.972 Å
Ti ×4; neighbours 4 Ti at 2.94–2.97 Å, 8 In at 2.96–2.99 Å
Ti ×2; neighbours 4 In at 2.89 Å, 6 Ti at 2.94–2.97 Å
In ×8; neighbours 5 Ti at 2.89–2.99 Å, 5 In at 2.97–3.26 Å
Volume 143.6 Å³ per formula unit, formation energy -0.97 eV per formula unit

---

### TlIn
Space group R-3m (No. 166), 6 atoms in the conventional cell
Cell: a = 3.349 Å, c = 16.413 Å
Tl ×3; neighbours 6 Tl at 3.35 Å, 6 In at 3.35 Å
In ×3; neighbours 6 In at 3.35 Å, 6 Tl at 3.35 Å
Volume 53.1 Å³ per formula unit, formation energy 0.03 eV per formula unit

---

### Tl3In
Space group Cmmm (No. 65), 8 atoms in the conventional cell
Cell: a = 3.797 Å, b = 5.361 Å, c = 10.700 Å
Tl ×4; neighbours 2 In at 3.24 Å, 6 Tl at 3.28–3.32 Å
Tl ×2; neighbours 8 Tl at 3.28–3.32 Å
In ×2; neighbours 4 Tl at 3.24 Å, 4 In at 3.28 Å
Volume 108.9 Å³ per formula unit, formation energy 0.04 eV per formula unit

---

### TlIn3
Space group P6_3/mmc (No. 194), 8 atoms in the conventional cell
Cell: a = 6.648 Å, c = 5.466 Å
Tl ×2; neighbours 12 In at 3.32–3.35 Å
In ×6; neighbours 8 In at 3.30–3.35 Å, 4 Tl at 3.32–3.35 Å
Volume 104.6 Å³ per formula unit, formation energy 0.09 eV per formula unit

---

### Y2TlIn
Space group Fm-3m (No. 225), 16 atoms in the conventional cell
Cell: a = 7.458 Å
Y ×8; neighbours 4 In at 3.23 Å, 4 Tl at 3.23 Å, 6 Y at 3.73 Å
Tl ×4; neighbours 8 Y at 3.23 Å
In ×4; neighbours 8 Y at 3.23 Å
Volume 103.7 Å³ per formula unit, formation energy -2.27 eV per formula unit

---

## Isostructural InZ, Z = Cl, Br and I, Cmcm (No. 63)

compound  a (Å)  b (Å)   c (Å)  volume per formula unit (Å³)  Z–In distance (Å)
InCl      4.203  12.149  4.482  57.2                          2.81
InBr      4.478  12.223  4.599  62.9                          2.98
InI       4.762  12.604  4.769  71.6                          3.20